# Ternary fluorides from HfF4 and fluorides of the lanthanides (computed, ±0.07 eV)

element,reaction,reaction energy per formula unit formed (eV)
La,LaF3 + HfF4 → LaHfF7,0.30
Ce,CeF3 + HfF4 → CeHfF7,0.28
Pr,PrF3 + HfF4 → PrHfF7,0.29
Nd,NdF3 + HfF4 → NdHfF7,0.24
Sm,SmF3 + HfF4 → SmHfF7,0.18
Eu,EuF3 + HfF4 → EuHfF7,0.21
Tb,TbF3 + HfF4 → TbHfF7,0.15
Dy,DyF3 + HfF4 → DyHfF7,0.07
Ho,HoF3 + HfF4 → HoHfF7,0.07
Er,ErF3 + HfF4 → ErHfF7,0.05
Lu,LuF3 + HfF4 → LuHfF7,-0.04

---

# Ternary fluorides from HF and fluorides of the alkali metals (±12 kJ/mol)

{"element": "Li", "reaction": "LiF + HF = LiHF2", "reaction energy per formula unit formed (kJ/mol)": "-22"}
{"element": "Na", "reaction": "NaF + HF = NaHF2", "reaction energy per formula unit formed (kJ/mol)": "-38"}
{"element": "K", "reaction": "KF + HF = KHF2", "reaction energy per formula unit formed (kJ/mol)": "-57"}
{"element": "Rb", "reaction": "RbF + HF = RbHF2", "reaction energy per formula unit formed (kJ/mol)": "-62"}
{"element": "Cs", "reaction": "CsF + HF = CsHF2", "reaction energy per formula unit formed (kJ/mol)": "-65"}

---

# Ternary fluorides from KF and fluorides of the lanthanides (±1.7 kcal/mol)

| element | reaction | energy per formula unit of product (kcal/mol) |
| --- | --- | --- |
| Tb | TbF3 + 3 KF = K3TbF6 | -3 |
| Dy | DyF3 + 3 KF = K3DyF6 | -7 |
| Ho | HoF3 + 3 KF = K3HoF6 | -8 |
| Er | ErF3 + 3 KF = K3ErF6 | -9 |
| Yb | YbF3 + 3 KF = K3YbF6 | 7 |
| Lu | LuF3 + 3 KF = K3LuF6 | -14 |